## Cs2QAuCl6 (Fm-3m), Q = Pr, Sm, Eu and Dy (calculated, ±0.03 eV/atom)

Cs2PrAuCl6: a 10.796 Å; volume per formula unit 314.6 Å³; Q–Cl distance 2.70 Å; energy of formation −1.972 eV/atom. Cs2SmAuCl6: a 10.720 Å; volume per formula unit 308.0 Å³; Q–Cl distance 2.66 Å; energy of formation −1.979 eV/atom. Cs2EuAuCl6: a 10.707 Å; volume per formula unit 306.8 Å³; Q–Cl distance 2.65 Å; energy of formation −1.888 eV/atom. Cs2DyAuCl6: a 10.633 Å; volume per formula unit 300.6 Å³; Q–Cl distance 2.61 Å; energy of formation −2.001 eV/atom.

---

## Cs7LiAu5O2 polymorphs (±10 kJ/mol)

a) P1, 498.1 Å³ per formula unit, energy above the lowest 5.7 kJ/mol; a = 6.087 Å, b = 9.504 Å, c = 10.025 Å, α = 117.7 °, β = 101.8 °, γ = 91.1 °
   Cs: 0 to 2 Li at 2.89–4.02 Å, 1 to 2 O at 2.74–3.27 Å, 4 to 7 Au at 3.37–4.37 Å, 4 to 6 Cs at 3.84–4.19 Å
   Li: 1 O at 1.78 Å, 3 Au at 2.63–2.81 Å, 4 Cs at 2.89–4.02 Å
   Au: 8 to 10 Cs at 3.37–4.37 Å, 0 to 1 Li at 2.63–2.81 Å, 0 to 2 O at 1.98–2.03 Å
   O: 0 to 1 Li at 1.78 Å, 1 Au at 1.98–2.03 Å, 5 Cs at 2.74–3.27 Å
b) Cm, 485.1 Å³ per formula unit, energy above the lowest 46.6 kJ/mol; a = 17.392 Å, b = 9.828 Å, c = 5.949 Å, β = 107.4 °
   Cs: 1 to 2 O at 2.80–3.01 Å, 0 to 1 Li at 3.15–4.26 Å, 5 to 7 Au at 3.48–4.50 Å, 4 to 8 Cs at 3.71–4.25 Å
   Li: 3 Au at 2.56–2.73 Å, 6 Cs at 3.15–4.26 Å
   Au: 0 to 1 Li at 2.56–2.73 Å, 0 to 1 Au at 2.84 Å, 7 to 10 Cs at 3.48–4.50 Å, 0 to 2 O at 2.02 Å
   O: 1 Au at 2.02 Å, 5 Cs at 2.80–3.01 Å
c) Cm, 502.9 Å³ per formula unit, energy above the lowest 40.2 kJ/mol; a = 17.853 Å, b = 9.942 Å, c = 5.889 Å, β = 105.8 °
   Cs: 1 to 2 O at 2.83–2.96 Å, 3 to 7 Au at 3.42–4.33 Å, 1 Li at 3.60–4.35 Å, 4 to 7 Cs at 3.77–4.31 Å
   Li: 2 Au at 2.51–2.58 Å, 7 Cs at 3.60–4.35 Å
   Au: 0 to 1 Li at 2.51–2.58 Å, 0 to 1 Au at 2.91–3.20 Å, 7 to 10 Cs at 3.42–4.33 Å, 0 to 2 O at 2.02 Å
   O: 1 Au at 2.02 Å, 5 Cs at 2.83–2.96 Å
d) Cm, 502.4 Å³ per formula unit, energy above the lowest 0.0 kJ/mol; a = 11.400 Å, b = 15.650 Å, c = 6.230 Å, β = 115.3 °
   Cs: 1 to 2 O at 2.75–4.05 Å, 6 Au at 3.45–4.69 Å, 5 to 6 Cs at 3.73–4.40 Å, 0 to 2 Li at 3.16–4.19 Å
   Li: 1 O at 1.75 Å, 2 Au at 2.63 Å, 6 Cs at 3.16–4.19 Å
   Au: 0 to 1 Li at 2.63 Å, 0 to 1 Au at 2.90 Å, 8 to 9 Cs at 3.45–4.69 Å, 0 to 2 O at 1.99–2.03 Å
   O: 1 Au at 1.99–2.03 Å, 5 Cs at 2.75–4.05 Å, 0 to 1 Li at 1.75 Å

---

## Crystal structure (±0.03 eV per atom)

### CsAu3S2
Space group P-3m1 (No. 164), 6 atoms in the conventional cell
Cell: a = 6.111 Å, c = 5.094 Å
Cs ×1; neighbours 6 S at 3.68 Å
Au ×3; neighbours 2 S at 2.33 Å
S ×2; neighbours 3 Au at 2.33 Å, 3 Cs at 3.68 Å
Volume 164.8 Å³ per formula unit, formation energy -2.62 eV per formula unit

---

## Crystal structures (±0.7 kcal/mol per atom)

Cs2LiAuCl6
Space group Fm-3m (No. 225), 40 atoms in the conventional cell
Cell: a = 10.095 Å
Cs ×8 at 0.2500 0.7500 0.7500; neighbours 12 Cl at 3.57 Å
Li ×4 at 0.0000 0.0000 0.0000; neighbours 6 Cl at 2.57 Å
Au ×4 at 0.0000 0.5000 0.0000; neighbours 6 Cl at 2.48 Å
Cl ×24 at 0.2455 0.0000 0.5000; neighbours 1 Au at 2.48 Å, 1 Li at 2.57 Å, 4 Cs at 3.57 Å
Volume 257.2 Å³ per formula unit, formation energy -327 kcal/mol

Cs2NdAuCl6
Space group Fm-3m (No. 225), 40 atoms in the conventional cell
Cell: a = 10.768 Å
Cs ×8 at 0.2500 0.2500 0.7500; neighbours 12 Cl at 3.81 Å
Nd ×4 at 0.0000 0.5000 0.5000; neighbours 6 Cl at 2.69 Å
Au ×4 at 0.0000 0.0000 0.5000; neighbours 6 Cl at 2.70 Å
Cl ×24 at 0.7494 0.0000 0.5000; neighbours 1 Nd at 2.69 Å, 1 Au at 2.70 Å, 4 Cs at 3.81 Å
Volume 312.2 Å³ per formula unit, formation energy -456 kcal/mol

CsRb2AuCl6
Space group Fm-3m (No. 225), 40 atoms in the conventional cell
Cell: a = 11.176 Å
Cs ×4 at 0.0000 0.0000 0.0000; neighbours 6 Cl at 3.14 Å
Rb ×8 at 0.7500 0.2500 0.7500; neighbours 12 Cl at 3.97 Å
Au ×4 at 0.5000 0.0000 0.0000; neighbours 6 Cl at 2.45 Å
Cl ×24 at 0.7193 0.0000 0.0000; neighbours 1 Au at 2.45 Å, 1 Cs at 3.14 Å, 4 Rb at 3.97 Å
Volume 349.0 Å³ per formula unit, formation energy -305 kcal/mol